Crystal structure (computed, ±0.03 eV/atom)

### Na26In4O19
Space group Cc (No. 9), 196 atoms in the conventional cell
Cell: a = 14.267 Å, b = 19.971 Å, c = 12.262 Å, β = 125.21 °
Na ×4 at 0.6285 0.1858 0.8595; neighbours 4 O at 2.28–2.46 Å
Na ×4 at 0.4391 0.1203 0.6492; neighbours 4 O at 2.32–2.55 Å
Na ×4 at 0.6303 0.2218 0.1730; neighbours 4 O at 2.33–2.47 Å
Na ×4 at 0.5182 0.1601 0.4103; neighbours 4 O at 2.37–2.50 Å
Na ×4 at 0.3537 0.9111 0.5887; neighbours 4 O at 2.31–2.55 Å
Na ×4 at 0.2575 0.8743 0.7567; neighbours 4 O at 2.19–2.26 Å
Na ×4 at 0.3677 0.2216 0.4582; neighbours 4 O at 2.27–2.40 Å
Na ×4 at 0.5509 0.0933 0.0873; neighbours 4 O at 2.28–2.41 Å
Na ×4 at 0.3390 0.0230 0.4455; neighbours 4 O at 2.29–2.38 Å
Na ×4 at 0.1395 0.9634 0.5146; neighbours 4 O at 2.34–2.70 Å
Na ×4 at 0.6329 0.2828 0.5414; neighbours 4 O at 2.28–2.62 Å
Na ×4 at 0.2225 0.8276 0.3683; neighbours 4 O at 2.30–2.50 Å
Na ×4 at 0.2505 0.9338 0.2290; neighbours 4 O at 2.31–2.56 Å
Na ×4 at 0.5344 0.2943 0.6854; neighbours 4 O at 2.32–2.59 Å
Na ×4 at 0.4317 0.1871 0.8755; neighbours 4 O at 2.23–2.30 Å
Na ×4 at 0.1040 0.0498 0.2964; neighbours 5 O at 2.38–2.85 Å
Na ×4 at 0.5269 0.4276 0.1652; neighbours 4 O at 2.29–2.46 Å
Na ×4 at 0.9022 0.0413 0.3148; neighbours 4 O at 2.28–2.46 Å
Na ×4 at 0.7637 0.8208 0.2577; neighbours 4 O at 2.29–2.57 Å
Na ×4 at 0.4247 0.3384 0.9385; neighbours 4 O at 2.24–2.51 Å
Na ×4 at 0.8200 0.9327 0.1342; neighbours 4 O at 2.22–2.29 Å
Na ×4 at 0.7309 0.0810 0.0567; neighbours 4 O at 2.34–2.64 Å
Na ×4 at 0.3324 0.2934 0.6839; neighbours 4 O at 2.28–2.41 Å
Na ×4 at 0.6164 0.9276 0.1305; neighbours 4 O at 2.26–2.43 Å
Na ×4 at 0.7148 0.8443 0.9097; neighbours 4 O at 2.21–2.41 Å
Na ×4 at 0.7155 0.9719 0.8347; neighbours 4 O at 2.30–2.59 Å
In ×4 at 0.5032 0.9999 0.8204; neighbours 4 O at 2.05–2.08 Å
In ×4 at 0.9081 0.9094 0.5013; neighbours 4 O at 2.04–2.09 Å
In ×4 at 0.6577 0.3423 0.0003; neighbours 4 O at 2.06–2.08 Å
In ×4 at 0.4331 0.2527 0.1831; neighbours 4 O at 2.03–2.08 Å
O ×4 at 0.5357 0.0977 0.8852; neighbours 1 In at 2.06 Å, 5 Na at 2.28–2.42 Å
O ×4 at 0.5615 0.1881 0.6242; neighbours 8 Na at 2.35–2.62 Å
O ×4 at 0.5040 0.0012 0.6509; neighbours 1 In at 2.08 Å, 6 Na at 2.26–2.59 Å
O ×4 at 0.3434 0.9662 0.7550; neighbours 1 In at 2.05 Å, 5 Na at 2.21–2.70 Å
O ×4 at 0.2627 0.1282 0.4446; neighbours 1 In at 2.06 Å, 5 Na at 2.26–2.48 Å
O ×4 at 0.4304 0.1821 0.0564; neighbours 1 In at 2.08 Å, 5 Na at 2.23–2.50 Å
O ×4 at 0.3347 0.2200 0.2469; neighbours 1 In at 2.07 Å, 5 Na at 2.22–2.50 Å
O ×4 at 0.1988 0.9441 0.3751; neighbours 7 Na at 2.29–2.39 Å
O ×4 at 0.5752 0.3816 0.5934; neighbours 1 In at 2.04 Å, 5 Na at 2.19–2.66 Å
O ×4 at 0.2505 0.8074 0.1934; neighbours 1 In at 2.06 Å, 5 Na at 2.24–2.56 Å
O ×4 at 0.6021 0.2445 0.3484; neighbours 1 In at 2.08 Å, 5 Na at 2.21–2.45 Å
O ×4 at 0.8232 0.8235 0.4990; neighbours 1 In at 2.09 Å, 6 Na at 2.27–2.64 Å
O ×4 at 0.5731 0.4267 0.0026; neighbours 1 In at 2.08 Å, 6 Na at 2.28–2.85 Å
O ×4 at 0.9073 0.0250 0.1310; neighbours 1 In at 2.07 Å, 5 Na at 2.24–2.46 Å
O ×4 at 0.8071 0.9420 0.3075; neighbours 1 In at 2.05 Å, 5 Na at 2.24–2.49 Å
O ×4 at 0.5277 0.2771 0.8678; neighbours 1 In at 2.07 Å, 5 Na at 2.30–2.42 Å
O ×4 at 0.3933 0.3448 0.0974; neighbours 1 In at 2.03 Å, 4 Na at 2.22–2.29 Å
O ×4 at 0.7488 0.8765 0.7458; neighbours 8 Na at 2.34–2.46 Å
O ×4 at 0.6331 0.9356 0.9517; neighbours 1 In at 2.06 Å, 5 Na at 2.29–2.43 Å
Volume 713.6 Å³ per formula unit, formation energy -1.586 eV/atom